Mg2ACr3S8 in R-3m (No. 166): A = Sc, Y and La (computed, ±0.03 eV/atom)

compound    a (Å)  c (Å)   formation energy from the elements (eV/atom)
Mg2ScCr3S8  7.233  17.788  -1.381
Mg2YCr3S8   7.270  18.215  -1.381
Mg2LaCr3S8  7.295  18.734  -1.316

---

Crystal structures of MgCrS2 (±0.6 kcal/mol)

A) C2/m, 69.1 Å³ per formula unit, relative energy 0.0 kcal/mol
   Mg: 6 S at 2.56–2.59 Å
   Cr: 6 S at 2.46–2.89 Å
   S: 3 Cr at 2.46–2.89 Å, 3 Mg at 2.56–2.59 Å
B) P4/mmm, 66.9 Å³ per formula unit, relative energy 0.0 kcal/mol
   Mg: 6 S at 2.56 Å
   Cr: 6 S at 2.56 Å
   S: 4 Mg at 2.56 Å, 2 Cr at 2.56 Å
   S: 4 Cr at 2.56 Å, 2 Mg at 2.56 Å

---

Mixtures of solids and their lowest-energy products at 0 K

Cr2S3 + CaS: no products of lower energy found
ThF4 + Sn: no products of lower energy found

---

Crystal structures of Li2CrS3 (±0.9 kcal/mol)

1) C2/c, 92.6 Å³ per formula unit, energy above the lowest 0.0 kcal/mol; a = 6.032 Å, b = 10.424 Å, c = 11.961 Å, β = 99.8 °
   Li (0.763, 0.077, 0.500): 6 S at 2.50–2.65 Å
   Li (0.250, 0.750, 0.000): 6 S at 2.45–2.64 Å
   Li (0.500, 0.420, 0.750): 6 S at 2.52–2.58 Å
   Cr (0.500, 0.246, 0.250): 6 S at 2.34–2.40 Å
   Cr (0.500, 0.087, 0.750): 6 S at 2.34–2.38 Å
   S (0.862, 0.095, 0.866): 2 Cr at 2.38–2.40 Å, 4 Li at 2.45–2.55 Å
   S (0.603, 0.082, 0.135): 2 Cr at 2.34–2.38 Å, 4 Li at 2.50–2.64 Å
   S (0.642, 0.237, 0.635): 2 Cr at 2.34–2.36 Å, 4 Li at 2.52–2.65 Å
2) C2/m, 92.4 Å³ per formula unit, energy above the lowest 0.0 kcal/mol; a = 6.039 Å, b = 10.407 Å, c = 6.211 Å, β = 108.7 °
   Li (0.000, 0.155, 0.500): 6 S at 2.51–2.63 Å
   Li (0.000, 0.500, 0.500): 6 S at 2.46–2.62 Å
   Li (0.500, 0.500, 0.000): 6 S at 2.53–2.56 Å
   Cr (0.000, 0.672, 0.000): 6 S at 2.33–2.39 Å
   S (0.219, 0.500, 0.227): 2 Cr at 2.39 Å, 4 Li at 2.46–2.55 Å
   S (0.243, 0.320, 0.768): 2 Cr at 2.33–2.37 Å, 4 Li at 2.51–2.63 Å

---

Reactions of solids, 0 K

Cr2S3 + CoS ⟶ CoCr2S4   -32 ± 15 kJ/mol
CrO3 + BeO ⟶ BeCrO4   19 ± 10 kJ/mol
ReF7 + CsF ⟶ CsReF8   -114 ± 7 kJ/mol
Sb2Se3 + 3 Cs2Se ⟶ 2 Cs3SbSe3   -291 ± 40 kJ/mol

---

Relaxed crystal structures (±5 kJ/mol per atom)

LiCr2S4
Space group P-1 (No. 2), 28 atoms in the conventional cell
Cell: a = 6.259 Å, b = 7.358 Å, c = 11.933 Å, α = 98.75 °, β = 94.74 °, γ = 90.05 °
Li ×2 at 0.8766 0.8022 0.7008; neighbours 4 S at 2.29–2.39 Å
Li ×2 at 0.7489 0.6343 0.9967; neighbours 6 S at 2.43–2.60 Å
Cr ×2 at 0.8514 0.2991 0.7045; neighbours 4 S at 2.14–2.30 Å
Cr ×2 at 0.7620 0.1140 0.9999; neighbours 6 S at 2.32–2.46 Å
Cr ×2 at 0.6310 0.4530 0.2939; neighbours 4 S at 2.15–2.30 Å
Cr ×2 at 0.6280 0.9451 0.2981; neighbours 4 S at 2.21–2.31 Å
S ×2 at 0.8807 0.3314 0.8862; neighbours 2 Cr at 2.14–2.40 Å, 2 Li at 2.58 Å
S ×2 at 0.9065 0.8576 0.8960; neighbours 2 Li at 2.29–2.43 Å, 2 Cr at 2.32 Å
S ×2 at 0.7761 0.2188 0.3688; neighbours 2 Cr at 2.22 Å, 1 Li at 2.39 Å
S ×2 at 0.8217 0.7157 0.3703; neighbours 3 Cr at 2.30 Å
S ×2 at 0.6842 0.0437 0.6254; neighbours 2 Cr at 2.19–2.22 Å, 1 Li at 2.39 Å
S ×2 at 0.6831 0.5223 0.6309; neighbours 2 Cr at 2.21–2.22 Å, 1 Li at 2.39 Å
S ×2 at 0.5889 0.9186 0.1103; neighbours 3 Cr at 2.21–2.46 Å, 1 Li at 2.57 Å
S ×2 at 0.6238 0.3889 0.1120; neighbours 2 Cr at 2.15–2.45 Å, 2 Li at 2.57–2.59 Å
Volume 135.3 Å³ per formula unit, formation energy -470 kJ/mol

Mn3Cr2SbP6O24
Space group P1 (No. 1), 36 atoms in the conventional cell
Cell: a = 8.276 Å, b = 8.328 Å, c = 8.369 Å, α = 62.06 °, β = 62.49 °, γ = 62.28 °
Mn ×1 at 0.8540 0.8506 0.8524; neighbours 6 O at 1.86–2.18 Å
Mn ×1 at 0.6526 0.6479 0.6479; neighbours 6 O at 2.04–2.26 Å
Mn ×1 at 0.3468 0.3567 0.3549; neighbours 6 O at 2.01–2.24 Å
Cr ×1 at 0.9942 0.9964 0.9961; neighbours 6 O at 1.97–2.16 Å
Cr ×1 at 0.5005 0.5002 0.4992; neighbours 6 O at 1.99–2.03 Å
Sb ×1 at 0.1482 0.1448 0.1450; neighbours 6 O at 1.90–2.00 Å
P ×1 at 0.5564 0.9461 0.2567; neighbours 4 O at 1.48–1.57 Å
P ×1 at 0.4534 0.0526 0.7487; neighbours 4 O at 1.48–1.63 Å
P ×1 at 0.0553 0.7480 0.4459; neighbours 4 O at 1.48–1.64 Å
P ×1 at 0.7454 0.4518 0.0538; neighbours 4 O at 1.48–1.63 Å
P ×1 at 0.2515 0.5573 0.9421; neighbours 4 O at 1.48–1.58 Å
P ×1 at 0.9449 0.2492 0.5591; neighbours 4 O at 1.48–1.57 Å
O ×1 at 0.6797 0.4635 0.9100; neighbours 1 P at 1.48 Å, 1 Mn at 2.05 Å
O ×1 at 0.4677 0.9046 0.6874; neighbours 1 P at 1.48 Å, 1 Mn at 2.04 Å
O ×1 at 0.0860 0.7558 0.9257; neighbours 1 P at 1.58 Å, 1 Mn at 1.98 Å, 1 Cr at 2.05 Å
O ×1 at 0.9116 0.6803 0.4577; neighbours 1 P at 1.48 Å, 1 Mn at 2.05 Å
O ×1 at 0.1708 0.3945 0.0022; neighbours 1 P at 1.56 Å, 1 Sb at 1.90 Å
O ×1 at 0.3933 0.5612 0.7436; neighbours 1 P at 1.52 Å, 1 Cr at 2.03 Å, 1 Mn at 2.25 Å
O ×1 at 0.9235 0.0847 0.7571; neighbours 1 P at 1.57 Å, 1 Mn at 1.98 Å, 1 Cr at 2.05 Å
O ×1 at 0.7447 0.3919 0.5598; neighbours 1 P at 1.52 Å, 1 Cr at 1.99 Å, 1 Mn at 2.26 Å
O ×1 at 0.6058 0.9909 0.8355; neighbours 1 P at 1.51 Å, 1 Mn at 1.87 Å
O ×1 at 0.5595 0.7444 0.3960; neighbours 1 P at 1.53 Å, 1 Cr at 2.00 Å, 1 Mn at 2.24 Å
O ×1 at 0.2429 0.0763 0.9101; neighbours 1 P at 1.63 Å, 1 Sb at 2.00 Å, 1 Cr at 2.16 Å
O ×1 at 0.9945 0.8376 0.5908; neighbours 1 P at 1.49 Å, 1 Mn at 1.98 Å
O ×1 at 0.0131 0.1760 0.3902; neighbours 1 P at 1.56 Å, 1 Sb at 1.91 Å
O ×1 at 0.7560 0.9332 0.1014; neighbours 1 P at 1.55 Å, 1 Cr at 1.97 Å, 1 Mn at 2.18 Å
O ×1 at 0.4416 0.2552 0.6068; neighbours 1 P at 1.53 Å, 1 Cr at 2.00 Å, 1 Mn at 2.24 Å
O ×1 at 0.3983 0.0045 0.1683; neighbours 1 P at 1.57 Å, 1 Sb at 1.90 Å
O ×1 at 0.2596 0.6064 0.4334; neighbours 1 P at 1.54 Å, 1 Cr at 2.00 Å, 1 Mn at 2.17 Å
O ×1 at 0.0772 0.9116 0.2351; neighbours 1 P at 1.64 Å, 1 Sb at 1.99 Å, 1 Cr at 2.11 Å
O ×1 at 0.6078 0.4379 0.2563; neighbours 1 P at 1.53 Å, 1 Cr at 2.02 Å, 1 Mn at 2.24 Å
O ×1 at 0.8303 0.6061 0.9891; neighbours 1 P at 1.51 Å, 1 Mn at 1.86 Å
O ×1 at 0.0913 0.3159 0.5417; neighbours 1 P at 1.48 Å, 1 Mn at 2.04 Å
O ×1 at 0.9114 0.2424 0.0748; neighbours 1 P at 1.63 Å, 1 Sb at 1.99 Å, 1 Cr at 2.16 Å
O ×1 at 0.5123 0.0952 0.3324; neighbours 1 P at 1.48 Å, 1 Mn at 2.01 Å
O ×1 at 0.3180 0.5283 0.0928; neighbours 1 P at 1.48 Å, 1 Mn at 2.03 Å
Volume 428.6 Å³ per formula unit, formation energy -7899 kJ/mol

AlH10P3O11
Space group Pna2_1 (No. 33), 100 atoms in the conventional cell
Cell: a = 8.063 Å, b = 19.003 Å, c = 6.534 Å
Al ×4 at 0.7416 0.9433 0.1929; neighbours 6 O at 1.84–1.97 Å
P ×4 at 0.9415 0.0703 0.9892; neighbours 1 H at 1.38 Å, 3 O at 1.50–1.57 Å
P ×4 at 0.3703 0.9499 0.0364; neighbours 1 H at 1.38 Å, 3 O at 1.50–1.57 Å
P ×4 at 0.6535 0.8208 0.5018; neighbours 1 H at 1.39 Å, 3 O at 1.50–1.57 Å
H ×4 at 0.8174 0.1206 0.9918; neighbours 1 P at 1.38 Å
H ×4 at 0.3081 0.9843 0.2066; neighbours 1 P at 1.38 Å
H ×4 at 0.8212 0.8041 0.5023; neighbours 1 P at 1.39 Å
H ×4 at 0.0603 0.0443 0.2834; neighbours 1 O at 0.99 Å
H ×4 at 0.2281 0.8496 0.0223; neighbours 1 O at 0.98 Å
H ×4 at 0.5860 0.7527 0.2443; neighbours 1 O at 0.98 Å
H ×4 at 0.8731 0.8725 0.9200; neighbours 1 O at 0.97 Å
H ×4 at 0.6905 0.8528 0.9089; neighbours 1 O at 1.00 Å
H ×4 at 0.0718 0.7451 0.8842; neighbours 1 O at 0.99 Å
H ×4 at 0.9547 0.7893 0.0217; neighbours 1 O at 0.97 Å
O ×4 at 0.8686 0.9969 0.9951; neighbours 1 P at 1.52 Å, 1 Al at 1.94 Å
O ×4 at 0.0435 0.0844 0.1898; neighbours 1 H at 0.99 Å, 1 P at 1.57 Å
O ×4 at 0.0472 0.0822 0.8038; neighbours 1 P at 1.50 Å, 1 Al at 1.91 Å
O ×4 at 0.5546 0.9597 0.0351; neighbours 1 P at 1.50 Å, 1 Al at 1.85 Å
O ×4 at 0.2792 0.9761 0.8495; neighbours 1 P at 1.51 Å, 1 Al at 1.85 Å
O ×4 at 0.3328 0.8698 0.0695; neighbours 1 H at 0.98 Å, 1 P at 1.57 Å
O ×4 at 0.6314 0.8873 0.3775; neighbours 1 P at 1.51 Å, 1 Al at 1.84 Å
O ×4 at 0.5879 0.8229 0.7158; neighbours 1 P at 1.50 Å
O ×4 at 0.5679 0.7566 0.3926; neighbours 1 H at 0.98 Å, 1 P at 1.57 Å
O ×4 at 0.7807 0.8627 0.0103; neighbours 2 H at 0.97–1.00 Å, 1 Al at 1.97 Å
O ×4 at 0.0704 0.7793 0.9974; neighbours 2 H at 0.97–0.99 Å
Volume 250.3 Å³ per formula unit, formation energy -4010 kJ/mol

MgCrGaS4
Space group Imma (No. 74), 28 atoms in the conventional cell
Cell: a = 7.186 Å, b = 7.193 Å, c = 10.211 Å
Mg ×4 at 0.5000 0.7500 0.8758; neighbours 4 S at 2.41 Å
Cr ×4 at 0.2500 0.2500 0.7500; neighbours 6 S at 2.41 Å
Ga ×4 at 0.5000 0.5000 0.5000; neighbours 6 S at 2.44 Å
S ×8 at 0.5000 0.0249 0.7396; neighbours 1 Mg at 2.42 Å, 2 Cr at 2.42 Å, 1 Ga at 2.45 Å
S ×8 at 0.7708 0.2500 0.9857; neighbours 1 Mg at 2.41 Å, 1 Cr at 2.41 Å, 2 Ga at 2.44 Å
Volume 132.0 Å³ per formula unit, formation energy -742 kJ/mol

SrI2O2
Space group P2_1/c (No. 14), 20 atoms in the conventional cell
Cell: a = 4.567 Å, b = 10.774 Å, c = 11.883 Å, β = 92.84 °
Sr ×4 at 0.7057 0.6400 0.3536; neighbours 4 O at 2.47–2.51 Å, 6 I at 3.36–3.78 Å
I ×4 at 0.7710 0.6083 0.6350; neighbours 4 Sr at 3.36–3.78 Å
I ×4 at 0.6021 0.9772 0.3955; neighbours 1 I at 2.74 Å, 2 Sr at 3.66–3.70 Å
O ×4 at 0.2087 0.7117 0.4079; neighbours 1 O at 1.35 Å, 2 Sr at 2.48–2.51 Å
O ×4 at 0.1989 0.6999 0.2950; neighbours 1 O at 1.35 Å, 2 Sr at 2.47 Å
Volume 146.0 Å³ per formula unit, formation energy -556 kJ/mol

RbMg14YO16
Space group Pmmm (No. 47), 32 atoms in the conventional cell
Cell: a = 4.419 Å, b = 8.593 Å, c = 8.807 Å
Rb ×1 at 0.0000 0.5000 0.5000; neighbours 6 O at 2.21–2.42 Å
Y ×1 at 0.0000 0.5000 0.0000; neighbours 6 O at 2.07–2.25 Å
Mg ×1 at 0.0000 0.0000 0.0000; neighbours 6 O at 2.04–2.21 Å
Mg ×1 at 0.0000 0.0000 0.5000; neighbours 6 O at 1.88–2.26 Å
Mg ×2 at 0.5000 0.5000 0.2629; neighbours 6 O at 2.09–2.32 Å
Mg ×2 at 0.5000 0.0000 0.2528; neighbours 6 O at 2.14–2.23 Å
Mg ×2 at 0.5000 0.7623 0.0000; neighbours 6 O at 2.04–2.25 Å
Mg ×2 at 0.5000 0.7567 0.5000; neighbours 6 O at 2.09–2.22 Å
Mg ×4 at 0.0000 0.7598 0.2575; neighbours 6 O at 2.07–2.27 Å
O ×2 at 0.0000 0.7624 0.0000; neighbours 5 Mg at 2.04–2.27 Å, 1 Y at 2.25 Å
O ×2 at 0.0000 0.7815 0.5000; neighbours 5 Mg at 1.88–2.22 Å, 1 Rb at 2.42 Å
O ×4 at 0.5000 0.7510 0.2494; neighbours 6 Mg at 2.14–2.21 Å
O ×1 at 0.5000 0.5000 0.0000; neighbours 2 Y at 2.21 Å, 4 Mg at 2.25–2.32 Å
O ×1 at 0.5000 0.5000 0.5000; neighbours 4 Mg at 2.09–2.21 Å, 2 Rb at 2.21 Å
O ×1 at 0.5000 0.0000 0.0000; neighbours 6 Mg at 2.04–2.23 Å
O ×1 at 0.5000 0.0000 0.5000; neighbours 6 Mg at 2.09–2.21 Å
O ×2 at 0.0000 0.5000 0.2346; neighbours 1 Y at 2.07 Å, 4 Mg at 2.22–2.24 Å, 1 Rb at 2.34 Å
O ×2 at 0.0000 0.0000 0.2436; neighbours 6 Mg at 2.07–2.26 Å
Volume 334.4 Å³ per formula unit, formation energy -8815 kJ/mol